Crystal structures of Li2Cr3FeO8 (computed, ±9 kJ/mol)

a) C2/m, 139.1 Å³ per formula unit, energy above the lowest 102.1 kJ/mol; a = 10.122 Å, b = 5.724 Å, c = 5.805 Å, β = 124.2 °
   Li: 6 O at 2.09–2.21 Å
   Cr: 6 O at 1.90–2.00 Å
   Fe: 6 O at 2.00–2.04 Å
   O: 2 to 3 Cr at 1.90–2.00 Å, 1 to 2 Li at 2.09–2.21 Å, 0 to 1 Fe at 2.00–2.04 Å

b) C2/m, 137.9 Å³ per formula unit, energy above the lowest 14.8 kJ/mol; a = 10.006 Å, b = 5.771 Å, c = 5.848 Å, β = 125.2 °
   Li: 4 O at 1.94–1.97 Å
   Cr: 6 O at 1.90–1.96 Å
   Fe: 6 O at 2.00–2.03 Å
   O: 2 to 3 Cr at 1.90–1.96 Å, 1 Li at 1.94–1.97 Å, 0 to 1 Fe at 2.00–2.03 Å

c) Cm, 136.4 Å³ per formula unit, energy above the lowest 0.0 kJ/mol; a = 10.003 Å, b = 5.781 Å, c = 5.787 Å, β = 125.4 °
   Li: 4 to 6 O at 1.92–2.10 Å
   Cr: 6 O at 1.77–2.02 Å
   Fe: 4 O at 1.86–1.94 Å
   O: 0 to 2 Li at 1.92–2.10 Å, 2 to 3 Cr at 1.77–2.02 Å, 0 to 1 Fe at 1.86–1.94 Å